# Crystal structures of Mg3FeSi2O8 (computed, machine-learned potential, ±7 meV/atom)

A) P2_1/c, 145.0 Å³ per formula unit, relative energy 0 meV/atom; a = 4.768 Å, b = 10.204 Å, c = 7.597 Å, β = 128.3 °
   Mg: 6 O at 2.04–2.23 Å
   Fe: 6 O at 2.10–2.19 Å
   Si: 4 O at 1.62–1.65 Å
   O: 1 Si at 1.62–1.65 Å, 2 to 3 Mg at 2.04–2.23 Å, 0 to 1 Fe at 2.10–2.19 Å
B) Pmc2_1, 145.2 Å³ per formula unit, relative energy 0 meV/atom; a = 5.998 Å, b = 4.737 Å, c = 10.217 Å
   Mg: 6 O at 2.05–2.20 Å
   Fe: 6 O at 2.06–2.26 Å
   Si: 4 O at 1.61–1.65 Å
   O: 1 Si at 1.61–1.65 Å, 2 to 3 Mg at 2.05–2.20 Å, 0 to 1 Fe at 2.06–2.26 Å


# Crystal structures of Mg3Ga (±3 kJ/mol)

A) P6_3/mmc, 80.8 Å³ per formula unit, energy above the lowest 0.0 kJ/mol; a = 6.145 Å, c = 4.944 Å
   Mg (0.831, 0.169, 0.250): 8 Mg at 3.03–3.12 Å, 4 Ga at 3.03–3.07 Å
   Ga (0.333, 0.667, 0.250): 12 Mg at 3.03–3.07 Å

B) I4/mmm, 81.9 Å³ per formula unit, energy above the lowest 8.0 kJ/mol; a = 4.348 Å, c = 8.664 Å
   Mg (0.000, 0.000, 0.500): 8 Mg at 3.07 Å, 4 Ga at 3.07 Å
   Mg (0.500, 0.000, 0.750): 4 Ga at 3.07 Å, 8 Mg at 3.07 Å
   Ga (0.500, 0.500, 0.500): 12 Mg at 3.07 Å

C) Pmm2, 82.5 Å³ per formula unit, energy above the lowest 13.8 kJ/mol; a = 3.181 Å, b = 4.934 Å, c = 5.254 Å
   Mg (0.500, 0.500, 0.671): 8 Mg at 3.06–3.18 Å, 4 Ga at 3.06–3.08 Å
   Mg (0.500, 0.000, 0.325): 8 Mg at 3.03–3.18 Å, 4 Ga at 3.05 Å
   Mg (0.000, 0.000, 0.835): 10 Mg at 3.03–3.18 Å, 2 Ga at 3.03 Å
   Ga (0.000, 0.500, 0.169): 10 Mg at 3.03–3.08 Å